## Crystal structure (computed, ±5 kJ/mol per atom)

Ti2MoNi
Space group Fm-3m (No. 225), 16 atoms in the conventional cell
Cell: a = 6.142 Å
Ti ×8 at 0.2500 0.7500 0.7500
Ni ×4 at 0.5000 0.0000 0.5000
Mo ×4 at 0.5000 0.0000 0.0000
Volume 57.9 Å³ per formula unit, formation energy -93 kJ/mol
Same arrangement of atoms: Sc2CoCu, Hf2RhNi, Co2CuGe, MnTcGa2

* * *

### Zr9Mo4Ni
Space group P6_3/mmc (No. 194), 28 atoms in the conventional cell
Cell: a = 8.755 Å, c = 8.431 Å
Zr ×12 at 0.8003 0.6005 0.9432; neighbours 1 Ni at 2.60 Å, 4 Mo at 2.92–3.09 Å, 9 Zr at 3.18–3.51 Å
Zr ×6 at 0.4577 0.9153 0.7500; neighbours 2 Mo at 2.94 Å, 1 Ni at 3.17 Å, 10 Zr at 3.22–3.27 Å
Ni ×2 at 0.6667 0.3333 0.7500; neighbours 9 Zr at 2.60–3.17 Å
Mo ×6 at 0.1103 0.2206 0.7500; neighbours 4 Mo at 2.69–2.90 Å, 8 Zr at 2.92–3.09 Å
Mo ×2 at 0.0000 0.0000 0.0000; neighbours 6 Mo at 2.69 Å, 6 Zr at 3.07 Å
Volume 279.8 Å³ per formula unit, formation energy -167 kJ/mol